## Crystal structures (calculated, machine-learned potential, ±0.03 eV per atom)

CeSe2
Space group P1 (No. 1), 24 atoms in the conventional cell
Cell: a = 4.176 Å, b = 10.331 Å, c = 15.365 Å, α = 80.16 °, β = 89.56 °, γ = 82.66 °
Ce ×1 at 0.2708 0.3489 0.3380; neighbours 8 Se at 2.99–3.30 Å
Ce ×1 at 0.6380 0.6404 0.6898; neighbours 7 Se at 2.89–3.61 Å
Ce ×1 at 0.2730 0.3466 0.0709; neighbours 8 Se at 2.97–3.31 Å
Ce ×1 at 0.6227 0.7701 0.9227; neighbours 8 Se at 2.89–3.42 Å
Ce ×1 at 0.3445 0.1854 0.5828; neighbours 9 Se at 2.97–3.52 Å
Ce ×1 at 0.9921 0.8479 0.4329; neighbours 8 Se at 2.97–3.23 Å
Ce ×1 at 0.2966 0.2775 0.8416; neighbours 8 Se at 2.88–3.21 Å
Ce ×1 at 0.6344 0.7276 0.1781; neighbours 8 Se at 2.87–3.66 Å
Se ×1 at 0.8516 0.1641 0.9884; neighbours 1 Se at 2.44 Å, 4 Ce at 3.08–3.26 Å
Se ×1 at 0.0057 0.9258 0.0297; neighbours 1 Se at 2.44 Å, 4 Ce at 3.07–3.66 Å
Se ×1 at 0.7183 0.4147 0.4740; neighbours 1 Se at 2.40 Å, 4 Ce at 3.03–3.52 Å
Se ×1 at 0.5839 0.6378 0.5003; neighbours 1 Se at 2.40 Å, 3 Ce at 2.93–3.13 Å
Se ×1 at 0.7249 0.4578 0.9122; neighbours 6 Ce at 3.07–3.61 Å
Se ×1 at 0.1707 0.6397 0.0513; neighbours 5 Ce at 2.97–3.11 Å
Se ×1 at 0.8719 0.1450 0.4427; neighbours 5 Ce at 3.05–3.30 Å
Se ×1 at 0.4656 0.8966 0.5669; neighbours 4 Ce at 2.99–3.05 Å
Se ×1 at 0.5170 0.0205 0.7768; neighbours 1 Se at 2.39 Å, 3 Ce at 3.02–3.21 Å
Se ×1 at 0.4286 0.9371 0.2838; neighbours 1 Se at 2.39 Å, 3 Ce at 2.96–3.23 Å
Se ×1 at 0.1843 0.4455 0.6715; neighbours 4 Ce at 2.88–3.21 Å
Se ×1 at 0.7509 0.4234 0.1936; neighbours 5 Ce at 2.99–3.09 Å
Se ×1 at 0.5671 0.1532 0.2282; neighbours 1 Se at 2.39 Å, 2 Ce at 2.99–3.02 Å
Se ×1 at 0.1253 0.7492 0.7936; neighbours 4 Ce at 2.89–3.03 Å
Se ×1 at 0.8153 0.2001 0.7235; neighbours 1 Se at 2.39 Å, 4 Ce at 2.94–3.09 Å
Se ×1 at 0.1469 0.6452 0.3068; neighbours 4 Ce at 2.87–3.09 Å
Volume 81.0 Å³ per formula unit, formation energy -5.35 eV per formula unit

CeSe2
Space group Pm (No. 6), 9 atoms in the conventional cell
Cell: a = 5.575 Å, b = 4.217 Å, c = 10.457 Å, β = 93.82 °
Ce ×1 at 0.4837 0.0000 0.1430; neighbours 7 Se at 2.80–2.97 Å
Ce ×1 at 0.3889 0.5000 0.5041; neighbours 7 Se at 2.83–3.13 Å
Ce ×1 at 0.9454 0.5000 0.8545; neighbours 8 Se at 2.90–3.15 Å
Se ×1 at 0.1808 0.0000 0.6862; neighbours 2 Se at 2.74–2.85 Å, 4 Ce at 3.09–3.12 Å
Se ×1 at 0.4575 0.5000 0.9527; neighbours 4 Ce at 2.90–2.97 Å
Se ×1 at 0.1903 0.0000 0.3501; neighbours 3 Ce at 2.80–2.83 Å
Se ×1 at 0.6879 0.0000 0.6681; neighbours 2 Se at 2.74–2.85 Å, 4 Ce at 3.13–3.15 Å
Se ×1 at 0.9708 0.0000 0.0456; neighbours 4 Ce at 2.90–2.97 Å
Se ×1 at 0.6948 0.5000 0.2957; neighbours 3 Ce at 2.85 Å
Volume 81.8 Å³ per formula unit, formation energy -5.24 eV per formula unit

CeSe2
Space group P1 (No. 1), 36 atoms in the conventional cell
Cell: a = 7.981 Å, b = 14.494 Å, c = 14.914 Å, α = 68.91 °, β = 79.21 °, γ = 78.30 °
Ce ×1 at 0.1941 0.7600 0.7300; neighbours 7 Se at 2.81–3.18 Å
Ce ×1 at 0.0433 0.5119 0.7588; neighbours 7 Se at 2.84–3.26 Å
Ce ×1 at 0.6576 0.6997 0.5599; neighbours 7 Se at 2.83–3.09 Å
Ce ×1 at 0.4090 0.4931 0.2618; neighbours 7 Se at 2.88–3.13 Å
Ce ×1 at 0.6463 0.2226 0.4590; neighbours 7 Se at 2.89–3.25 Å
Ce ×1 at 0.1025 0.2596 0.2851; neighbours 8 Se at 2.60–3.88 Å
Ce ×1 at 0.8814 0.4519 0.0701; neighbours 7 Se at 2.88–3.60 Å
Ce ×1 at 0.9136 0.4827 0.3959; neighbours 9 Se at 2.95–3.86 Å
Ce ×1 at 0.2243 0.0534 0.5268; neighbours 7 Se at 2.89–3.29 Å
Ce ×1 at 0.5607 0.5496 0.8633; neighbours 7 Se at 2.82–3.55 Å
Ce ×1 at 0.2777 0.6353 0.4774; neighbours 7 Se at 2.77–3.25 Å
Ce ×1 at 0.7572 0.9311 0.6106; neighbours 6 Se at 2.83–3.18 Å
Se ×1 at 0.0210 0.9554 0.7054; neighbours 3 Ce at 2.81–2.89 Å
Se ×1 at 0.8336 0.3896 0.9130; neighbours 3 Ce at 2.83–2.91 Å
Se ×1 at 0.6371 0.6571 0.3915; neighbours 3 Ce at 2.83–2.99 Å
Se ×1 at 0.1378 0.6395 0.3188; neighbours 3 Ce at 2.77–2.95 Å
Se ×1 at 0.4796 0.0829 0.6269; neighbours 3 Ce at 2.83–2.92 Å
Se ×1 at 0.0526 0.2482 0.1224; neighbours 2 Ce at 2.60–2.88 Å
Se ×1 at 0.7729 0.4877 0.6566; neighbours 1 Se at 2.40 Å, 4 Ce at 2.92–3.86 Å
Se ×1 at 0.3155 0.8399 0.5101; neighbours 1 Se at 2.41 Å, 4 Ce at 3.09–3.25 Å
Se ×1 at 0.8831 0.6653 0.8507; neighbours 1 Se at 2.44 Å, 4 Ce at 2.97–3.60 Å
Se ×1 at 0.4605 0.1494 0.3335; neighbours 1 Se at 2.36 Å, 3 Ce at 3.05–3.15 Å
Se ×1 at 0.0954 0.4763 0.2034; neighbours 4 Ce at 2.88–3.00 Å
Se ×1 at 0.3040 0.3467 0.4528; neighbours 1 Se at 2.42 Å, 4 Ce at 2.95–3.88 Å
Se ×1 at 0.9905 0.7311 0.5937; neighbours 5 Ce at 2.95–3.25 Å
Se ×1 at 0.5575 0.7625 0.7426; neighbours 4 Ce at 2.95–3.09 Å
Se ×1 at 0.3884 0.5691 0.6876; neighbours 5 Ce at 2.93–3.17 Å
Se ×1 at 0.9887 0.2559 0.4876; neighbours 4 Ce at 2.97–3.07 Å
Se ×1 at 0.4349 0.3037 0.2051; neighbours 1 Se at 2.36 Å, 2 Ce at 2.80–3.11 Å
Se ×1 at 0.7552 0.3796 0.2811; neighbours 5 Ce at 2.92–3.19 Å
Se ×1 at 0.1428 0.5786 0.9269; neighbours 1 Se at 2.44 Å, 4 Ce at 3.06–3.28 Å
Se ×1 at 0.0652 0.4561 0.5864; neighbours 1 Se at 2.40 Å, 3 Ce at 2.93–3.16 Å
Se ×1 at 0.5705 0.9193 0.4541; neighbours 1 Se at 2.41 Å, 3 Ce at 3.00–3.29 Å
Se ×1 at 0.5243 0.5522 0.0539; neighbours 3 Ce at 2.82–2.94 Å
Se ×1 at 0.4990 0.4443 0.4712; neighbours 1 Se at 2.42 Å, 4 Ce at 2.99–3.38 Å
Se ×1 at 0.9222 0.0590 0.4264; neighbours 4 Ce at 2.95–3.33 Å
Volume 130.3 Å³ per formula unit, formation energy -4.79 eV per formula unit

CeSe2
Space group P1 (No. 1), 54 atoms in the conventional cell
Cell: a = 12.102 Å, b = 13.058 Å, c = 14.083 Å, α = 114.77 °, β = 107.27 °, γ = 99.53 °
Ce ×1 at 0.7103 0.2485 0.7669; neighbours 7 Se at 2.91–3.34 Å
Ce ×1 at 0.4451 0.0905 0.3542; neighbours 7 Se at 2.95–3.15 Å
Ce ×1 at 0.6995 0.2935 0.2911; neighbours 7 Se at 2.85–3.35 Å
Ce ×1 at 0.0507 0.4670 0.7717; neighbours 8 Se at 2.94–3.19 Å
Ce ×1 at 0.2573 0.7413 0.2859; neighbours 7 Se at 2.86–3.85 Å
Ce ×1 at 0.4646 0.8995 0.6533; neighbours 7 Se at 2.89–3.24 Å
Ce ×1 at 0.2466 0.6162 0.6360; neighbours 7 Se at 2.84–3.42 Å
Ce ×1 at 0.9858 0.5026 0.3474; neighbours 7 Se at 2.91–3.10 Å
Ce ×1 at 0.8017 0.6203 0.0723; neighbours 8 Se at 2.91–3.41 Å
Ce ×1 at 0.4282 0.7083 0.9789; neighbours 9 Se at 2.99–3.49 Å
Ce ×1 at 0.4730 0.2907 0.9265; neighbours 8 Se at 2.88–3.27 Å
Ce ×1 at 0.2437 0.4336 0.0411; neighbours 8 Se at 2.86–3.23 Å
Ce ×1 at 0.9367 0.2483 0.0239; neighbours 6 Se at 2.83–3.01 Å
Ce ×1 at 0.3206 0.9812 0.9535; neighbours 7 Se at 2.91–3.12 Å
Ce ×1 at 0.6905 0.9990 0.0156; neighbours 7 Se at 2.91–3.06 Å
Ce ×1 at 0.0477 0.7837 0.0039; neighbours 6 Se at 2.81–3.12 Å
Ce ×1 at 0.7133 0.4218 0.5900; neighbours 6 Se at 2.87–3.21 Å
Ce ×1 at 0.3433 0.4918 0.3709; neighbours 7 Se at 2.68–3.49 Å
Se ×1 at 0.8426 0.2339 0.6171; neighbours 1 Se at 2.36 Å, 3 Ce at 2.97–3.21 Å
Se ×1 at 0.7160 0.1758 0.4272; neighbours 1 Se at 2.36 Å, 3 Ce at 2.90–3.08 Å
Se ×1 at 0.5035 0.3416 0.3693; neighbours 4 Ce at 2.95–3.14 Å
Se ×1 at 0.9390 0.4793 0.5428; neighbours 5 Ce at 3.05–3.42 Å
Se ×1 at 0.4658 0.9421 0.4680; neighbours 3 Ce at 2.86–2.98 Å
Se ×1 at 0.2188 0.7147 0.4811; neighbours 5 Ce at 2.93–3.49 Å
Se ×1 at 0.4884 0.6480 0.5959; neighbours 3 Ce at 2.72–3.14 Å
Se ×1 at 0.1764 0.3942 0.4255; neighbours 3 Ce at 2.68–3.07 Å
Se ×1 at 0.9819 0.3053 0.8629; neighbours 4 Ce at 2.83–3.02 Å
Se ×1 at 0.5536 0.1686 0.0492; neighbours 4 Ce at 2.86–2.95 Å
Se ×1 at 0.5356 0.0128 0.1545; neighbours 1 Se at 2.40 Å, 5 Ce at 3.04–3.43 Å
Se ×1 at 0.8475 0.5308 0.8397; neighbours 5 Ce at 2.95–3.34 Å
Se ×1 at 0.0430 0.8034 0.2113; neighbours 3 Ce at 2.84–2.91 Å
Se ×1 at 0.4530 0.8256 0.8385; neighbours 5 Ce at 2.91–3.17 Å
Se ×1 at 0.3106 0.0305 0.7531; neighbours 1 Se at 2.54 Å, 3 Ce at 3.00–3.12 Å
Se ×1 at 0.1015 0.4944 0.1918; neighbours 5 Ce at 2.91–3.26 Å
Se ×1 at 0.5191 0.2768 0.6031; neighbours 1 Se at 2.70 Å, 3 Ce at 2.87–3.05 Å
Se ×1 at 0.5202 0.8795 0.2298; neighbours 1 Se at 2.40 Å, 3 Ce at 2.99–3.85 Å
Se ×1 at 0.7292 0.5210 0.3041; neighbours 1 Se at 2.36 Å, 2 Ce at 2.85–3.05 Å
Se ×1 at 0.2252 0.3263 0.7895; neighbours 1 Se at 2.35 Å, 3 Ce at 3.04–3.27 Å
Se ×1 at 0.4361 0.6081 0.2733; neighbours 3 Ce at 2.75–2.99 Å
Se ×1 at 0.4252 0.1504 0.6879; neighbours 2 Se at 2.54–2.70 Å, 3 Ce at 2.88–3.24 Å
Se ×1 at 0.2809 0.4728 0.7410; neighbours 1 Se at 2.35 Å, 3 Ce at 2.84–3.14 Å
Se ×1 at 0.8753 0.6736 0.3137; neighbours 1 Se at 2.36 Å, 2 Ce at 2.92–2.98 Å
Se ×1 at 0.7197 0.0467 0.8295; neighbours 4 Ce at 2.95–3.12 Å
Se ×1 at 0.2356 0.0068 0.1357; neighbours 3 Ce at 2.81–2.95 Å
Se ×1 at 0.8845 0.2258 0.2040; neighbours 4 Ce at 2.90–3.10 Å
Se ×1 at 0.1556 0.7307 0.8269; neighbours 5 Ce at 2.95–3.49 Å
Se ×1 at 0.2002 0.2616 0.1198; neighbours 1 Se at 2.40 Å, 3 Ce at 2.93–3.21 Å
Se ×1 at 0.2334 0.1773 0.9476; neighbours 1 Se at 2.40 Å, 3 Ce at 2.95–3.19 Å
Se ×1 at 0.7163 0.8381 0.1108; neighbours 1 Se at 2.40 Å, 3 Ce at 2.94–3.17 Å
Se ×1 at 0.7835 0.7919 0.9585; neighbours 1 Se at 2.40 Å, 3 Ce at 2.99–3.26 Å
Se ×1 at 0.5478 0.5113 0.9022; neighbours 1 Se at 2.42 Å, 3 Ce at 2.92–3.12 Å
Se ×1 at 0.5185 0.5541 0.0761; neighbours 1 Se at 2.42 Å, 4 Ce at 3.03–3.41 Å
Se ×1 at 0.7491 0.3685 0.0068; neighbours 4 Ce at 2.91–3.02 Å
Se ×1 at 0.2090 0.6400 0.0292; neighbours 5 Ce at 2.86–3.11 Å
Volume 101.0 Å³ per formula unit, formation energy -4.93 eV per formula unit

CeSe2
Space group P1 (No. 1), 12 atoms in the conventional cell
Cell: a = 7.391 Å, b = 7.685 Å, c = 7.817 Å, α = 109.43 °, β = 116.47 °, γ = 99.65 °
Ce ×1 at 0.8551 0.0239 0.9472; neighbours 8 Se at 2.95–3.52 Å
Ce ×1 at 0.2827 0.2136 0.7083; neighbours 7 Se at 2.88–3.19 Å
Ce ×1 at 0.6581 0.2461 0.4429; neighbours 8 Se at 2.85–4.04 Å
Ce ×1 at 0.0382 0.6481 0.2256; neighbours 8 Se at 2.89–3.47 Å
Se ×1 at 0.0297 0.8215 0.6891; neighbours 1 Se at 2.40 Å, 4 Ce at 3.01–4.04 Å
Se ×1 at 0.8503 0.9495 0.2974; neighbours 4 Ce at 2.92–3.05 Å
Se ×1 at 0.6778 0.3173 0.1147; neighbours 4 Ce at 2.85–3.01 Å
Se ×1 at 0.2337 0.8866 0.0585; neighbours 1 Se at 2.40 Å, 3 Ce at 3.02–3.11 Å
Se ×1 at 0.5575 0.6154 0.8136; neighbours 1 Se at 2.42 Å, 4 Ce at 3.01–3.76 Å
Se ×1 at 0.3184 0.4121 0.4270; neighbours 1 Se at 2.42 Å, 4 Ce at 2.97–3.52 Å
Se ×1 at 0.0271 0.3543 0.8713; neighbours 4 Ce at 2.88–3.00 Å
Se ×1 at 0.4727 0.9521 0.5397; neighbours 4 Ce at 2.91–2.95 Å
Volume 86.9 Å³ per formula unit, formation energy -5.40 eV per formula unit

CeSe2
Space group P1 (No. 1), 48 atoms in the conventional cell
Cell: a = 11.966 Å, b = 12.035 Å, c = 12.455 Å, α = 104.62 °, β = 104.61 °, γ = 118.40 °
Ce ×1 at 0.4509 0.9528 0.7580; neighbours 8 Se at 2.97–3.22 Å
Ce ×1 at 0.9437 0.1432 0.4681; neighbours 7 Se at 2.81–3.80 Å
Ce ×1 at 0.9941 0.4495 0.2935; neighbours 8 Se at 2.91–3.96 Å
Ce ×1 at 0.4635 0.2212 0.5315; neighbours 8 Se at 2.95–3.15 Å
Ce ×1 at 0.5652 0.0634 0.2482; neighbours 8 Se at 2.91–3.09 Å
Ce ×1 at 0.0540 0.8329 0.5077; neighbours 8 Se at 2.86–3.72 Å
Ce ×1 at 0.0408 0.5429 0.7001; neighbours 7 Se at 3.00–3.15 Å
Ce ×1 at 0.5521 0.8049 0.4672; neighbours 7 Se at 2.91–3.06 Å
Ce ×1 at 0.1792 0.4643 0.0038; neighbours 8 Se at 2.98–3.33 Å
Ce ×1 at 0.6807 0.6806 0.7050; neighbours 7 Se at 2.89–3.31 Å
Ce ×1 at 0.1546 0.9518 0.9925; neighbours 8 Se at 2.94–3.61 Å
Ce ×1 at 0.6752 0.6695 0.2376; neighbours 8 Se at 2.88–3.19 Å
Ce ×1 at 0.8036 0.5042 0.9376; neighbours 7 Se at 2.97–3.22 Å
Ce ×1 at 0.2852 0.3474 0.3013; neighbours 6 Se at 2.86–3.07 Å
Ce ×1 at 0.8192 0.0378 0.0036; neighbours 8 Se at 2.93–3.33 Å
Ce ×1 at 0.3068 0.3156 0.7527; neighbours 8 Se at 2.97–3.41 Å
Se ×1 at 0.9469 0.6850 0.2321; neighbours 1 Se at 2.41 Å, 4 Ce at 3.02–3.37 Å
Se ×1 at 0.4539 0.2353 0.2806; neighbours 1 Se at 2.41 Å, 4 Ce at 2.94–3.61 Å
Se ×1 at 0.7086 0.9553 0.7369; neighbours 4 Ce at 2.93–3.15 Å
Se ×1 at 0.3123 0.5737 0.8234; neighbours 1 Se at 2.43 Å, 3 Ce at 2.97–3.26 Å
Se ×1 at 0.0317 0.2886 0.7320; neighbours 4 Ce at 2.93–3.14 Å
Se ×1 at 0.5166 0.7611 0.8199; neighbours 1 Se at 2.43 Å, 3 Ce at 2.97–3.15 Å
Se ×1 at 0.2912 0.0017 0.2534; neighbours 1 Se at 2.41 Å, 3 Ce at 3.00–3.13 Å
Se ×1 at 0.8079 0.5366 0.3111; neighbours 1 Se at 2.41 Å, 3 Ce at 2.89–3.06 Å
Se ×1 at 0.4871 0.7687 0.2022; neighbours 1 Se at 2.45 Å, 4 Ce at 3.00–3.33 Å
Se ×1 at 0.9974 0.7844 0.7202; neighbours 1 Se at 2.48 Å, 4 Ce at 2.97–3.31 Å
Se ×1 at 0.7589 0.4806 0.6852; neighbours 4 Ce at 2.95–3.03 Å
Se ×1 at 0.2624 0.5699 0.2752; neighbours 4 Ce at 2.91–2.99 Å
Se ×1 at 0.5141 0.2350 0.7801; neighbours 4 Ce at 2.95–3.04 Å
Se ×1 at 0.9992 0.2044 0.2694; neighbours 4 Ce at 2.86–2.93 Å
Se ×1 at 0.7114 0.9270 0.2006; neighbours 1 Se at 2.45 Å, 4 Ce at 2.98–3.33 Å
Se ×1 at 0.2183 0.0109 0.7761; neighbours 1 Se at 2.48 Å, 4 Ce at 2.95–3.41 Å
Se ×1 at 0.3885 0.9145 0.9832; neighbours 1 Se at 2.45 Å, 3 Ce at 2.91–3.17 Å
Se ×1 at 0.8380 0.8919 0.4943; neighbours 4 Ce at 2.81–2.97 Å
Se ×1 at 0.8433 0.3212 0.4392; neighbours 4 Ce at 2.96–3.06 Å
Se ×1 at 0.3948 0.9250 0.4987; neighbours 1 Se at 2.45 Å, 4 Ce at 2.91–3.72 Å
Se ×1 at 0.6144 0.1271 0.0328; neighbours 1 Se at 2.45 Å, 4 Ce at 3.01–3.96 Å
Se ×1 at 0.1661 0.0934 0.4902; neighbours 4 Ce at 2.86–3.03 Å
Se ×1 at 0.1834 0.6803 0.5571; neighbours 4 Ce at 2.99–3.05 Å
Se ×1 at 0.6227 0.0963 0.5098; neighbours 1 Se at 2.45 Å, 4 Ce at 2.96–3.80 Å
Se ×1 at 0.8958 0.3335 0.0210; neighbours 4 Ce at 2.98–3.16 Å
Se ×1 at 0.3943 0.4315 0.5793; neighbours 4 Ce at 2.89–3.07 Å
Se ×1 at 0.8665 0.8042 0.9736; neighbours 4 Ce at 2.94–3.20 Å
Se ×1 at 0.4107 0.3990 0.0231; neighbours 1 Se at 2.47 Å, 3 Ce at 2.98–3.19 Å
Se ×1 at 0.0996 0.6587 0.9674; neighbours 4 Ce at 2.98–3.18 Å
Se ×1 at 0.5810 0.5721 0.4198; neighbours 4 Ce at 2.87–3.13 Å
Se ×1 at 0.1236 0.1876 0.0281; neighbours 4 Ce at 2.97–3.18 Å
Se ×1 at 0.5903 0.5633 0.9753; neighbours 1 Se at 2.47 Å, 3 Ce at 2.88–3.09 Å
Volume 85.8 Å³ per formula unit, formation energy -5.36 eV per formula unit